Relaxed crystal structures (calculated, machine-learned potential, ±0.03 eV/atom)

### ZrO2
Space group Pmm2 (No. 25), 72 atoms in the conventional cell
Cell: a = 3.563 Å, b = 3.606 Å, c = 66.011 Å
Zr: neighbours 6 to 8 O at 1.93–2.45 Å
O: neighbours 2 to 4 Zr at 1.93–2.45 Å, 0 to 1 O at 1.32 Å
Volume 35.3 Å³ per formula unit, formation energy −3.513 eV/atom

### ZrO2
Space group Pbca (No. 61), 24 atoms in the conventional cell
Cell: a = 5.529 Å, b = 9.934 Å, c = 5.759 Å
Zr ×8 at 0.6473 0.1298 0.9062; neighbours 6 O at 2.03–2.14 Å
O ×8 at 0.3294 0.0147 0.8450; neighbours 3 Zr at 2.03–2.13 Å
O ×8 at 0.9750 0.2323 0.8754; neighbours 3 Zr at 2.09–2.14 Å
Volume 39.5 Å³ per formula unit, formation energy −3.728 eV/atom

### Zr3O
Space group R-3c (No. 167), 24 atoms in the conventional cell
Cell: a = 5.614 Å, c = 15.523 Å
Zr ×18 at 0.6746 0.6667 0.4167; neighbours 2 O at 2.26 Å
O ×6 at 0.0000 0.0000 0.5000; neighbours 6 Zr at 2.26 Å
Volume 70.6 Å³ per formula unit, formation energy −1.535 eV/atom
Same arrangement of atoms: RuF3, FeF3, InF3, AlH3

### ZrO2
Space group C2/m (No. 12), 18 atoms in the conventional cell
Cell: a = 6.099 Å, b = 8.911 Å, c = 5.710 Å, β = 121.57 °
Zr ×4 at 0.0000 0.6823 0.0000; neighbours 6 O at 2.04–2.15 Å
Zr ×2 at 0.0000 0.5000 0.5000; neighbours 6 O at 2.08 Å
O ×4 at 0.3249 0.0000 0.7302; neighbours 3 Zr at 2.08–2.10 Å
O ×8 at 0.2962 0.1703 0.2134; neighbours 3 Zr at 2.04–2.15 Å
Volume 44.1 Å³ per formula unit, formation energy −3.652 eV/atom

### ZrO2
Space group Pnma (No. 62), 12 atoms in the conventional cell
Cell: a = 5.787 Å, b = 5.363 Å, c = 4.945 Å
Zr ×4 at 0.8548 0.2500 0.4184; neighbours 6 O at 2.08–2.11 Å
O ×8 at 0.6150 0.0129 0.2254; neighbours 3 Zr at 2.08–2.11 Å
Volume 38.4 Å³ per formula unit, formation energy −3.667 eV/atom

### ZrO2
Space group Pbca (No. 61), 24 atoms in the conventional cell
Cell: a = 5.073 Å, b = 10.047 Å, c = 5.241 Å
Zr ×8 at 0.7544 0.3845 0.9661; neighbours 7 O at 2.05–2.22 Å
O ×8 at 0.6284 0.2901 0.6255; neighbours 3 Zr at 2.05–2.17 Å
O ×8 at 0.9981 0.4777 0.2612; neighbours 4 Zr at 2.15–2.22 Å
Volume 33.4 Å³ per formula unit, formation energy −3.791 eV/atom

### ZrO2
Space group Pnma (No. 62), 12 atoms in the conventional cell
Cell: a = 7.652 Å, b = 3.423 Å, c = 5.381 Å
Zr ×4 at 0.8320 0.2500 0.6471; neighbours 7 O at 2.07–2.23 Å
O ×4 at 0.1106 0.2500 0.6058; neighbours 4 Zr at 2.14–2.23 Å
O ×4 at 0.3576 0.7500 0.6261; neighbours 3 Zr at 2.07–2.11 Å
Volume 35.2 Å³ per formula unit, formation energy −3.772 eV/atom

### Zr3O
Space group R32 (No. 155), 48 atoms in the conventional cell
Cell: a = 5.611 Å, c = 31.057 Å
Zr ×9 at 0.3333 0.0065 0.1667; neighbours 2 O at 2.26 Å
Zr ×18 at 0.3325 0.3259 0.0832; neighbours 2 O at 2.26 Å
Zr ×9 at 0.6667 0.6748 0.3333; neighbours 2 O at 2.26 Å
O ×6 at 0.0000 0.0000 0.2916; neighbours 6 Zr at 2.26 Å
O ×6 at 0.0000 0.0000 0.1252; neighbours 6 Zr at 2.26 Å
Volume 70.6 Å³ per formula unit, formation energy −1.534 eV/atom